MSnF7, M = La, Sm, Eu, Gd and Lu, space group P2_1/c (No. 14) (computed, ±0.03 eV per atom)

- LaSnF7: a 9.266 Å, b 5.701 Å, c 12.457 Å, β 118.3 °, volume per formula unit 144.9 Å³, M–F distance 2.31 Å, energy of formation -31.33 eV per formula unit
- SmSnF7: a 9.023 Å, b 5.602 Å, c 12.132 Å, β 118.0 °, volume per formula unit 135.3 Å³, M–F distance 2.23 Å, energy of formation -31.12 eV per formula unit
- EuSnF7: a 8.990 Å, b 5.589 Å, c 12.093 Å, β 118.0 °, volume per formula unit 134.1 Å³, M–F distance 2.22 Å, energy of formation -30.20 eV per formula unit
- GdSnF7: a 8.946 Å, b 5.576 Å, c 12.035 Å, β 117.9 °, volume per formula unit 132.6 Å³, M–F distance 2.21 Å, energy of formation -31.16 eV per formula unit
- LuSnF7: a 8.710 Å, b 5.474 Å, c 11.753 Å, β 117.5 °, volume per formula unit 124.2 Å³, M–F distance 2.13 Å, energy of formation -31.17 eV per formula unit

Lowest-energy products of mixtures of solids, 0 K

SnF4 + PbF4: no products of lower energy found
CoI2 + 2 TlI -> Tl2CoI4   -0.03 ± 0.05 eV
3 Dy2S3 + 2 Ac -> Ac2S3 + 6 DyS   -3.95 ± 1.5 eV
PdTe + Ho2Te3: no products of lower energy found
YCl3 + PbCl2: no products of lower energy found
Tm2S3 + SnS2: no products of lower energy found
6 Nb2O5 + 10 Cr -> 5 Cr2O3 + 9 NbO + 3 NbO2   -3.86 ± 0.8 eV
NaI + NiI2: no products of lower energy found

Crystal structure (±3 kJ/mol per atom)

Sn3O2F2
Space group P-1 (No. 2), 28 atoms in the conventional cell
Cell: a = 5.520 Å, b = 6.356 Å, c = 15.578 Å, α = 80.05 °, β = 89.04 °, γ = 75.37 °
Sn ×2 at 0.8100 0.8143 0.0309; neighbours 4 O at 2.23–2.31 Å, 1 F at 2.77 Å
Sn ×2 at 0.6574 0.3056 0.1067; neighbours 2 F at 2.12–2.57 Å, 2 O at 2.16–2.23 Å
Sn ×2 at 0.2834 0.8927 0.1801; neighbours 1 F at 2.05 Å, 2 O at 2.15 Å
Sn ×2 at 0.7422 0.0960 0.3218; neighbours 1 F at 2.01 Å, 2 O at 2.09 Å
Sn ×2 at 0.1315 0.4084 0.3908; neighbours 2 F at 2.14–2.52 Å, 2 O at 2.16–2.28 Å
Sn ×2 at 0.3090 0.8423 0.4661; neighbours 4 O at 2.21–2.34 Å, 1 F at 2.74 Å
O ×2 at 0.4861 0.0520 0.0813; neighbours 4 Sn at 2.15–2.31 Å
O ×2 at 0.9929 0.0452 0.0822; neighbours 4 Sn at 2.15–2.24 Å
O ×2 at 0.9755 0.1265 0.4212; neighbours 4 Sn at 2.09–2.34 Å
O ×2 at 0.4786 0.1204 0.4198; neighbours 4 Sn at 2.09–2.28 Å
F ×2 at 0.3233 0.6441 0.0311; neighbours 3 Sn at 2.12–2.77 Å
F ×2 at 0.6566 0.4276 0.3024; neighbours 1 Sn at 2.01 Å
F ×2 at 0.2077 0.1783 0.2307; neighbours 1 Sn at 2.05 Å
F ×2 at 0.8156 0.6613 0.4704; neighbours 3 Sn at 2.14–2.74 Å
Volume 130.2 Å³ per formula unit, formation energy -1212 kJ/mol

Bond lengths by coordination number

bond,neighbours,"average length, median (Å)","average length, middle 80% (Å)",crystals,example
Sn(IV)–F,6,1.95,1.95–1.96,23,Rb2SnF6

Lowest-energy products of mixtures of solids, 0 K

5 SnF2 + 2 Nb ⟶ 5 Sn + 2 NbF5   -59 ± 8 kcal/mol
Cs2Se + Cr: no products of lower energy found

SnF2 + AlF3: no products of lower energy found
2 AsCl3 + 3 Ir ⟶ IrAs2 + 2 IrCl3   -5 ± 5 kcal/mol
CrBr3 + AgBr: no products of lower energy found
Lu2Se3 + Sc ⟶ 2 LuSe + ScSe   -5 ± 5 kcal/mol
H2O + Sb2O5: no products of lower energy found
3 HfS2 + 4 Ho ⟶ Hf2S + HfS + 4 HoS   -215 ± 10 kcal/mol
Er2S3 + Mo: no products of lower energy found
3 ReF7 + 7 Ga ⟶ 3 Re + 7 GaF3   -833 ± 14 kcal/mol